## Crystal structures (computed, ±0.7 kcal/mol per atom)

LiTiVO5
Space group Cmme (No. 67), 32 atoms in the conventional cell
Cell: a = 9.135 Å, b = 9.409 Å, c = 4.511 Å
Li ×4 at 0.7500 0.2500 0.5000; neighbours 4 O at 2.00 Å
Ti ×4 at 0.2500 0.0000 0.0000; neighbours 4 O at 1.81 Å
V ×4 at 0.5000 0.7500 0.1252; neighbours 5 O at 1.61–1.87 Å
O ×16 at 0.1415 0.8835 0.7670; neighbours 1 Ti at 1.81 Å, 1 V at 1.87 Å, 1 Li at 2.00 Å
O ×4 at 0.5000 0.7500 0.7689; neighbours 1 V at 1.61 Å
Volume 96.9 Å³ per formula unit, formation energy -485 kcal/mol

---

Li4Ti2V7O18
Space group Pbam (No. 55), 62 atoms in the conventional cell
Cell: a = 9.174 Å, b = 23.367 Å, c = 2.892 Å
Li ×4 at 0.6944 0.4914 0.5000; neighbours 5 O at 2.01–2.08 Å
Li ×4 at 0.6554 0.6973 0.5000; neighbours 5 O at 2.14–2.42 Å
Ti ×4 at 0.4719 0.6006 0.5000; neighbours 6 O at 1.89–2.03 Å, 2 Ti at 2.89 Å
V ×2 at 0.5000 0.0000 0.5000; neighbours 6 O at 1.97–2.16 Å
V ×4 at 0.4664 0.8169 0.5000; neighbours 6 O at 1.96–2.14 Å
V ×4 at 0.6799 0.0867 0.0000; neighbours 6 O at 1.88–1.97 Å
V ×4 at 0.6936 0.3068 0.0000; neighbours 6 O at 1.84–2.07 Å
O ×4 at 0.4662 0.9085 0.5000; neighbours 4 V at 1.97–2.16 Å
O ×4 at 0.5796 0.4473 0.0000; neighbours 2 Ti at 1.89 Å, 2 Li at 2.07 Å
O ×4 at 0.5146 0.6590 0.0000; neighbours 2 Ti at 2.03 Å, 1 V at 2.07 Å, 2 Li at 2.14 Å
O ×4 at 0.6778 0.1670 0.0000; neighbours 3 V at 1.88–2.00 Å, 2 Li at 2.22 Å
O ×4 at 0.6304 0.2577 0.5000; neighbours 3 V at 1.94–1.96 Å, 1 Li at 2.42 Å
O ×4 at 0.6453 0.0033 0.0000; neighbours 3 V at 1.97 Å, 2 Li at 2.08 Å
O ×4 at 0.6086 0.7936 0.0000; neighbours 3 V at 1.84–2.02 Å
O ×4 at 0.7134 0.3610 0.5000; neighbours 1 Ti at 1.92 Å, 2 V at 1.93 Å
O ×4 at 0.6775 0.5772 0.5000; neighbours 2 V at 1.96 Å, 1 Ti at 1.96 Å, 1 Li at 2.01 Å
Volume 310.0 Å³ per formula unit, formation energy -1856 kcal/mol

---

Li2TiVO4
Space group Imma (No. 74), 32 atoms in the conventional cell
Cell: a = 5.844 Å, b = 5.857 Å, c = 8.296 Å
Li ×4 at 0.7500 0.7500 0.2500; neighbours 6 O at 2.09 Å
Li ×4 at 0.0000 0.5000 0.5000; neighbours 6 O at 2.12–2.16 Å
Ti ×4 at 0.0000 0.5000 0.0000; neighbours 6 O at 1.98–2.02 Å
V ×4 at 0.7500 0.2500 0.2500; neighbours 6 O at 2.05 Å
O ×8 at 0.0000 0.0057 0.2391; neighbours 1 Ti at 1.98 Å, 2 V at 2.05 Å, 3 Li at 2.09–2.16 Å
O ×8 at 0.2377 0.2500 0.0024; neighbours 2 Ti at 2.02 Å, 1 V at 2.06 Å, 3 Li at 2.09–2.12 Å
Volume 71.0 Å³ per formula unit, formation energy -499 kcal/mol

---

Li4Ti5VO12
Space group P1 (No. 1), 22 atoms in the conventional cell
Cell: a = 5.060 Å, b = 5.077 Å, c = 10.305 Å, α = 85.65 °, β = 76.28 °, γ = 60.40 °
Li ×1 at 0.2613 0.4911 0.2597; neighbours 5 O at 1.98–2.28 Å
Li ×1 at 0.4760 0.0115 0.7583; neighbours 5 O at 2.04–2.22 Å
Li ×1 at 0.5825 0.8114 0.2584; neighbours 5 O at 2.07–2.17 Å
Li ×1 at 0.8292 0.3331 0.7565; neighbours 5 O at 2.04–2.25 Å
Ti ×1 at 0.7751 0.8572 0.4943; neighbours 6 O at 1.98–2.07 Å, 2 Ti at 2.75–2.87 Å
Ti ×1 at 0.3909 0.3540 0.9981; neighbours 6 O at 1.93–2.01 Å
Ti ×1 at 0.7318 0.6887 0.9911; neighbours 6 O at 1.94–1.99 Å, 1 V at 2.89 Å
Ti ×1 at 0.0785 0.1829 0.4888; neighbours 6 O at 1.93–2.04 Å, 2 Ti at 2.75–2.87 Å
Ti ×1 at 0.4153 0.5252 0.5148; neighbours 6 O at 1.92–2.11 Å, 2 Ti at 2.87 Å
V ×1 at 0.0521 0.0206 0.0071; neighbours 6 O at 2.07–2.14 Å, 1 Ti at 2.89 Å
O ×1 at 0.4688 0.6645 0.8883; neighbours 2 Ti at 1.94–2.01 Å, 2 Li at 2.04–2.14 Å, 1 V at 2.14 Å
O ×1 at 0.3674 0.0295 0.1042; neighbours 2 Ti at 1.95–1.97 Å, 1 Li at 2.07 Å, 1 V at 2.09 Å
O ×1 at 0.0172 0.5266 0.6033; neighbours 3 Ti at 1.98–2.03 Å, 1 Li at 2.08 Å
O ×1 at 0.6977 0.1905 0.6142; neighbours 3 Ti at 1.99–2.03 Å, 2 Li at 2.05–2.07 Å
O ×1 at 0.1782 0.8162 0.3846; neighbours 2 Li at 1.98–2.14 Å, 3 Ti at 2.00–2.03 Å
O ×1 at 0.4819 0.1739 0.3941; neighbours 3 Ti at 1.99–2.09 Å, 2 Li at 2.09–2.17 Å
O ×1 at 0.8190 0.5115 0.3909; neighbours 3 Ti at 1.93–2.11 Å, 2 Li at 2.07–2.28 Å
O ×1 at 0.7627 0.0192 0.8894; neighbours 2 Ti at 1.95 Å, 1 V at 2.11 Å, 2 Li at 2.12–2.22 Å
O ×1 at 0.1154 0.3446 0.8903; neighbours 2 Ti at 1.97–2.00 Å, 2 Li at 2.04–2.25 Å, 1 V at 2.07 Å
O ×1 at 0.6352 0.3989 0.1044; neighbours 2 Ti at 1.93–1.99 Å, 1 Li at 2.04 Å, 1 V at 2.10 Å
O ×1 at 0.9996 0.6741 0.1072; neighbours 2 Ti at 1.97–1.98 Å, 1 V at 2.07 Å, 2 Li at 2.13–2.15 Å
O ×1 at 0.3642 0.8749 0.6018; neighbours 3 Ti at 1.92–2.07 Å, 1 Li at 2.09 Å
Volume 223.4 Å³ per formula unit, formation energy -1452 kcal/mol

## Crystal structures (±0.03 eV/atom)

### Li2TiV3O8
Space group C2/c (No. 15), 56 atoms in the conventional cell
Cell: a = 10.044 Å, b = 5.883 Å, c = 10.166 Å, β = 109.02 °
Li ×8 at 0.6886 0.2490 0.8117; neighbours 4 O at 1.94–1.98 Å
Ti ×4 at 0.5000 0.2549 0.2500; neighbours 6 O at 1.94–1.99 Å
V ×4 at 0.2500 0.2500 0.0000; neighbours 6 O at 1.88–1.99 Å
V ×4 at 0.0000 0.0000 0.0000; neighbours 6 O at 1.99–2.03 Å
V ×4 at 0.5000 0.0000 0.5000; neighbours 6 O at 1.98–2.05 Å
O ×8 at 0.6275 0.2565 0.6063; neighbours 3 V at 1.88–2.05 Å, 1 Li at 1.98 Å
O ×8 at 0.1186 0.5248 0.3790; neighbours 1 Li at 1.97 Å, 2 V at 1.98 Å, 1 Ti at 1.99 Å
O ×8 at 0.1214 0.0267 0.8752; neighbours 1 Ti at 1.94 Å, 1 Li at 1.96 Å, 2 V at 1.98–2.03 Å
O ×8 at 0.3933 0.2488 0.3807; neighbours 1 Li at 1.94 Å, 1 Ti at 1.96 Å, 2 V at 1.98 Å
Volume 142.0 Å³ per formula unit, formation energy -2.692 eV/atom

### Li2Ti3VO8
Space group P6_3mc (No. 186), 28 atoms in the conventional cell
Cell: a = 5.853 Å, c = 9.522 Å
Li ×2 at 0.6667 0.3333 0.3944; neighbours 4 O at 1.96–1.99 Å
Li ×2 at 0.0000 0.0000 0.4961; neighbours 4 O at 1.74–1.93 Å
Ti ×6 at 0.8311 0.6622 0.7145; neighbours 6 O at 1.95–1.99 Å, 2 Ti at 2.89 Å
V ×2 at 0.6667 0.3333 0.9851; neighbours 6 O at 2.05 Å
O ×6 at 0.8379 0.6758 0.1017; neighbours 1 Li at 1.93 Å, 2 Ti at 1.99 Å, 1 V at 2.06 Å
O ×6 at 0.5188 0.4812 0.8374; neighbours 1 Li at 1.96 Å, 2 Ti at 1.97 Å, 1 V at 2.05 Å
O ×2 at 0.6667 0.3333 0.6038; neighbours 3 Ti at 1.97 Å, 1 Li at 1.99 Å
O ×2 at 0.0000 0.0000 0.8132; neighbours 1 Li at 1.74 Å, 3 Ti at 1.95 Å
Volume 141.2 Å³ per formula unit, formation energy -2.942 eV/atom

### Li5Ti2V5O12
Space group C2 (No. 5), 48 atoms in the conventional cell
Cell: a = 5.019 Å, b = 8.812 Å, c = 9.739 Å, β = 100.96 °
Li ×4 at 0.7434 0.4188 0.7587; neighbours 6 O at 2.02–2.19 Å
Li ×4 at 0.2459 0.0764 0.2404; neighbours 6 O at 2.00–2.22 Å
Li ×2 at 0.5000 0.4206 0.0000; neighbours 6 O at 2.06–2.10 Å
Ti ×2 at 0.0000 0.2509 0.0000; neighbours 6 O at 1.97–2.00 Å
Ti ×2 at 0.5000 0.2495 0.5000; neighbours 6 O at 1.99–2.05 Å, 2 V at 2.85–2.89 Å
V ×4 at 0.7472 0.2509 0.2453; neighbours 6 O at 2.06–2.12 Å
V ×2 at 0.0000 0.4257 0.5000; neighbours 6 O at 2.05–2.09 Å, 2 V at 2.85 Å, 1 Ti at 2.85 Å
V ×2 at 0.5000 0.0812 0.0000; neighbours 6 O at 2.03–2.05 Å
V ×2 at 0.0000 0.0779 0.5000; neighbours 6 O at 2.06–2.09 Å, 2 V at 2.85 Å, 1 Ti at 2.89 Å
O ×4 at 0.8774 0.0899 0.1196; neighbours 3 Li at 2.00–2.08 Å, 1 Ti at 2.00 Å, 2 V at 2.03–2.06 Å
O ×4 at 0.8710 0.2517 0.6178; neighbours 1 Ti at 1.99 Å, 3 V at 2.09–2.12 Å, 2 Li at 2.19–2.22 Å
O ×4 at 0.8839 0.4113 0.1197; neighbours 1 Ti at 1.99 Å, 3 Li at 2.02–2.07 Å, 2 V at 2.05–2.07 Å
O ×4 at 0.3812 0.0890 0.6262; neighbours 1 Ti at 2.04 Å, 3 V at 2.05–2.08 Å, 2 Li at 2.07–2.18 Å
O ×4 at 0.3658 0.2463 0.1177; neighbours 1 Ti at 1.97 Å, 2 V at 2.04–2.07 Å, 3 Li at 2.07–2.10 Å
O ×4 at 0.3808 0.4127 0.6254; neighbours 2 Li at 2.03–2.12 Å, 1 Ti at 2.05 Å, 3 V at 2.06–2.08 Å
Volume 211.4 Å³ per formula unit, formation energy -2.593 eV/atom